Lowest-energy products of mixtures of solids, 0 K (computed)

Yb2O3 + 7 Mg -> 3 MgO + 2 Mg2Yb
Formation energies (kcal/mol): Yb2O3 -426.7; Mg 0.0; MgO -144.3; Mg2Yb -7.4.
ΔE = 3×(-144.3) + 2×(-7.4) − 1×(-426.7) − 7×(0.0) ≈ -21 ± 5 kcal/mol

Tl2O + Pb -> 2 Tl + PbO
Formation energies (kcal/mol): Tl2O -39; Pb 0; Tl 0; PbO -52.
ΔE = 2×(0) + 1×(-52) − 1×(-39) − 1×(0) = -13 ± 1.8 kcal/mol

XeF2 + Sn -> Xe + SnF2
Formation energies (kcal/mol): XeF2 -36; Sn 0; Xe 0; SnF2 -163.
ΔE = 1×(0) + 1×(-163) − 1×(-36) − 1×(0) = -127 ± 1.8 kcal/mol

---

GeO2 + Cu: no products of lower energy found
3 HfO2 + 4 Ac = 3 Hf + 2 Ac2O3   -39 ± 6 kcal/mol
IrI3 + NiI2: no products of lower energy found